# Crystal structures (computed, ±0.03 eV per atom)

YB3O6
Space group Pca2_1 (No. 29), 40 atoms in the conventional cell
Cell: a = 18.129 Å, b = 4.362 Å, c = 4.209 Å
Y ×4 at 0.3357 0.3078 0.6088; neighbours 11 O at 2.28–3.07 Å
B ×4 at 0.4985 0.6760 0.6950; neighbours 4 O at 1.42–1.54 Å
B ×4 at 0.4259 0.8274 0.1695; neighbours 4 O at 1.44–1.53 Å
B ×4 at 0.2874 0.8495 0.1248; neighbours 4 O at 1.44–1.48 Å
O ×4 at 0.4852 0.6360 0.3360; neighbours 3 B at 1.51–1.54 Å
O ×4 at 0.4369 0.1453 0.2580; neighbours 2 B at 1.43–1.45 Å, 1 Y at 2.46 Å
O ×4 at 0.4306 0.7723 0.8306; neighbours 2 B at 1.42–1.45 Å, 2 Y at 2.82–3.05 Å
O ×4 at 0.3542 0.7274 0.2774; neighbours 2 B at 1.44–1.47 Å, 2 Y at 2.33–2.91 Å
O ×4 at 0.2910 0.1796 0.1201; neighbours 1 B at 1.44 Å, 3 Y at 2.28–2.37 Å
O ×4 at 0.2780 0.7386 0.8014; neighbours 2 B at 1.45–1.48 Å, 3 Y at 2.30–3.07 Å
Volume 83.2 Å³ per formula unit, formation energy -30.95 eV per formula unit

---

YB6O12
Space group R3c (No. 161), 114 atoms in the conventional cell
Cell: a = 8.376 Å, c = 20.790 Å
Y ×6 at 0.0000 0.0000 0.1825; neighbours 9 O at 2.33–2.41 Å
B ×18 at 0.9197 0.3486 0.1452; neighbours 3 O at 1.35–1.38 Å
B ×18 at 0.9547 0.6248 0.0949; neighbours 4 O at 1.43–1.48 Å
O ×18 at 0.9386 0.2511 0.1947; neighbours 2 B at 1.37–1.47 Å, 1 Y at 2.41 Å
O ×18 at 0.0671 0.8229 0.1088; neighbours 1 B at 1.47 Å, 1 Y at 2.39 Å
O ×18 at 0.7763 0.9129 0.2623; neighbours 2 B at 1.38–1.48 Å, 1 Y at 2.33 Å
O ×18 at 0.0059 0.5346 0.1424; neighbours 2 B at 1.35–1.43 Å
Volume 210.5 Å³ per formula unit, formation energy -46.88 eV per formula unit

---

YBO3
Space group Cmcm (No. 63), 20 atoms in the conventional cell
Cell: a = 3.554 Å, b = 8.310 Å, c = 8.196 Å
Y ×4 at 0.0000 0.0000 0.5000; neighbours 8 O at 2.27–3.12 Å
B ×4 at 0.0000 0.2805 0.2500; neighbours 3 O at 1.36–1.38 Å
O ×8 at 0.0000 0.3618 0.3970; neighbours 1 B at 1.38 Å, 3 Y at 2.28–3.12 Å
O ×4 at 0.5000 0.3833 0.7500; neighbours 1 B at 1.36 Å, 2 Y at 2.27 Å
Volume 60.5 Å³ per formula unit, formation energy -17.19 eV per formula unit

---

Y3B3O7
Space group Pm (No. 6), 26 atoms in the conventional cell
Cell: a = 3.799 Å, b = 25.128 Å, c = 3.845 Å, β = 118.01 °
Y ×2 at 0.0005 0.7452 0.9886; neighbours 7 O at 2.21–2.50 Å
Y ×2 at 0.9903 0.5819 0.9835; neighbours 6 O at 2.34–2.44 Å
Y ×2 at 0.0006 0.0813 0.9890; neighbours 7 O at 2.22–2.50 Å
B ×2 at 0.7568 0.6635 0.5115; neighbours 2 O at 1.38 Å
B ×1 at 0.7577 0.0000 0.5133; neighbours 2 O at 1.39 Å
B ×1 at 0.2246 0.5000 0.4568; neighbours 2 O at 1.38 Å
B ×2 at 0.4762 0.1681 0.7284; neighbours 3 O at 1.36–1.39 Å
O ×2 at 0.6541 0.7116 0.3125; neighbours 1 B at 1.38 Å, 3 Y at 2.35–2.45 Å
O ×2 at 0.6512 0.3844 0.3100; neighbours 1 B at 1.38 Å, 3 Y at 2.34–2.44 Å
O ×2 at 0.6537 0.0480 0.3123; neighbours 1 B at 1.39 Å, 3 Y at 2.35–2.45 Å
O ×2 at 0.3291 0.4520 0.6562; neighbours 1 B at 1.38 Å, 3 Y at 2.34–2.44 Å
O ×2 at 0.3081 0.1177 0.6402; neighbours 1 B at 1.39 Å, 3 Y at 2.34–2.50 Å
O ×2 at 0.3084 0.7813 0.6402; neighbours 1 B at 1.39 Å, 3 Y at 2.34–2.50 Å
O ×2 at 0.8800 0.1682 0.9425; neighbours 1 B at 1.36 Å, 2 Y at 2.21 Å
Volume 162.0 Å³ per formula unit, formation energy -38.58 eV per formula unit